Mixtures of solids and their lowest-energy products at 0 K (computed)

InF3 + TlF3: no products of lower energy found
LiI + CdI2: no products of lower energy found